# Crystal structures (calculated, from a machine-learned potential, ±5 kJ/mol per atom)

### La2AgPb
Space group Fm-3m (No. 225), 16 atoms in the conventional cell
Cell: a = 7.758 Å
La ×8 at 0.7500 0.2500 0.7500
Ag ×4 at 0.0000 0.5000 0.0000
Pb ×4 at 0.0000 0.0000 0.0000
Volume 116.7 Å³ per formula unit, formation energy -203 kJ/mol
Same arrangement of atoms: Pr2ZnGa, Lu2ZnTl, BeLu2Os, Yb2ZnGa

---

### LaAgPb
Space group P-3m1 (No. 164), 6 atoms in the conventional cell
Cell: a = 4.932 Å, c = 7.802 Å
La ×2 at 0.0000 0.0000 0.2748
Ag ×2 at 0.6667 0.3333 0.4928
Pb ×2 at 0.3333 0.6667 0.9399
Volume 82.3 Å³ per formula unit, formation energy -100 kJ/mol
Same arrangement of atoms: CeCdIn, SmAgSn, CeAgSn, PrCdIn

---

### AgLa3SiS7
Space group P6_3 (No. 173), 24 atoms in the conventional cell
Cell: a = 10.390 Å, c = 5.769 Å
La ×6 at 0.6405 0.7620 0.1178
Si ×2 at 0.3333 0.6667 0.7038
Ag ×2 at 0.0000 0.0000 0.0687
S ×2 at 0.3333 0.6667 0.3402
S ×6 at 0.8823 0.4073 0.3457
S ×6 at 0.1777 0.9121 0.6066
Volume 269.7 Å³ per formula unit, formation energy -2152 kJ/mol
Same arrangement of atoms: CuLa3GeS7, CuDy3GeSe7, CuTb3GeS7, CuLa3GeSe7

---

### AgLa3SnS7
Space group P6_3 (No. 173), 24 atoms in the conventional cell
Cell: a = 10.389 Å, c = 5.963 Å
La ×6 at 0.3586 0.2281 0.5797
Ag ×2 at 0.0000 0.0000 0.5079
Sn ×2 at 0.6667 0.3333 0.1574
S ×6 at 0.1683 0.9001 0.5594
S ×6 at 0.0940 0.5787 0.8242
S ×2 at 0.6667 0.3333 0.7651
Volume 278.7 Å³ per formula unit, formation energy -2030 kJ/mol
Same arrangement of atoms: AgPr3GeS7, CuCe3GeSe7, CuGd3GeS7, CuTb3GeSe7


# Crystal structures (±0.05 eV/atom)

### La2AgSb3
Space group P2/m (No. 10), 6 atoms in the conventional cell
Cell: a = 4.262 Å, b = 4.317 Å, c = 9.779 Å, β = 96.36 °
La ×2 at 0.4246 0.0000 0.7004; neighbours 8 Sb at 3.24–3.95 Å, 2 Ag at 3.61 Å, 6 La at 4.04–5.03 Å
Ag ×1 at 0.0000 0.0000 0.0000; neighbours 4 Sb at 2.78 Å, 4 La at 3.61 Å
Sb ×2 at 0.0419 0.5000 0.1810; neighbours 2 Ag at 2.78 Å, 1 Sb at 3.14 Å, 4 La at 3.24–3.25 Å
Sb ×1 at 0.0000 0.5000 0.5000; neighbours 2 Sb at 3.14 Å, 8 La at 3.31–3.95 Å
Volume 178.8 Å³ per formula unit, formation energy -0.781 eV/atom

---

### AgLa3SnSe7
Space group P6_3 (No. 173), 24 atoms in the conventional cell
Cell: a = 10.781 Å, c = 6.208 Å
La ×6 at 0.2245 0.3571 0.1163; neighbours 8 Se at 3.03–3.32 Å
Ag ×2 at 0.0000 0.0000 0.0594; neighbours 3 Se at 2.56 Å
Sn ×2 at 0.3333 0.6667 0.6977; neighbours 4 Se at 2.47–2.53 Å
Se ×2 at 0.3333 0.6667 0.2994; neighbours 1 Sn at 2.47 Å, 3 La at 3.15 Å
Se ×6 at 0.2700 0.1021 0.0984; neighbours 1 Ag at 2.56 Å, 4 La at 3.03–3.32 Å
Se ×6 at 0.0892 0.5137 0.8658; neighbours 1 Sn at 2.53 Å, 3 La at 3.05–3.22 Å
Volume 312.4 Å³ per formula unit, formation energy -1.622 eV/atom
Same arrangement of atoms: AgNd3SiS7, CuCe3SiSe7, CuSm3SiSe7, CuDy3GeS7

---

### LaAgSi
Space group P-6m2 (No. 187), 3 atoms in the conventional cell
Cell: a = 4.400 Å, c = 4.143 Å
La ×1 at 0.0000 0.0000 0.5000; neighbours 6 Ag at 3.28 Å, 6 Si at 3.28 Å, 8 La at 4.14–4.40 Å
Si ×1 at 0.6667 0.3333 0.0000; neighbours 3 Ag at 2.54 Å, 6 La at 3.28 Å
Ag ×1 at 0.3333 0.6667 0.0000; neighbours 3 Si at 2.54 Å, 6 La at 3.28 Å
Volume 69.5 Å³ per formula unit, formation energy -0.520 eV/atom
Same arrangement of atoms: NdCuGe, TbCuSi, YNiAs, PrCuSi